Average voltages against Na, lowest structures at 0 K (calculated, ±0.16 V)

composition without Na  step              Na per unit of it  voltage against Na metal (V)
Nb3S4                   Nb3S4 to NaNb6S8  0 to 0.5           1.53

* * *

Coordination of Nb by S alone, 379 crystal sites

6: share 75%. 4: share 10%. 7: share 7%. 8: share 6%. other: share 1%.

* * *

Polymorphs of Nb3SbP6O24 (±7 meV/atom)

1) R3, 481.4 Å³ per formula unit, relative energy 6 meV/atom; a = 8.688 Å, c = 22.092 Å
   Nb: 6 O at 1.93–1.99 Å
   Sb: 6 O at 2.17–2.29 Å
   P: 4 O at 1.48–1.55 Å
   O: 1 P at 1.48–1.55 Å, 0 to 1 Nb at 1.93–1.99 Å, 0 to 1 Sb at 2.17–2.29 Å
2) Pc, 465.1 Å³ per formula unit, relative energy 0 meV/atom; a = 8.557 Å, b = 8.900 Å, c = 14.770 Å, β = 124.2 °
   Nb: 6 O at 1.92–1.98 Å
   Sb: 6 O at 2.10–2.37 Å
   P: 4 O at 1.48–1.55 Å
   O: 1 P at 1.48–1.55 Å, 0 to 1 Nb at 1.92–1.98 Å, 0 to 1 Sb at 2.10–2.37 Å

* * *

Polymorphs of NbSbO4 (±4 kJ/mol)

a) Pnna, 81.2 Å³ per formula unit, energy above the lowest 0.9 kJ/mol
   Nb: 6 O at 1.83–2.11 Å
   Sb: 4 O at 2.01–2.22 Å
   O: 2 Nb at 1.83–2.11 Å
   O: 2 Sb at 2.01–2.22 Å, 1 Nb at 2.04 Å
b) Pna2_1, 80.1 Å³ per formula unit, energy above the lowest 0.0 kJ/mol
   Nb: 6 O at 1.82–2.13 Å
   Sb: 4 O at 2.01–2.37 Å
   O: 2 Nb at 1.82–2.10 Å
   O: 2 Sb at 2.01–2.11 Å, 1 Nb at 2.10 Å
   O: 1 Nb at 1.96 Å, 2 Sb at 2.01–2.37 Å
   O: 2 Nb at 1.86–2.13 Å

* * *

Polymorphs of Mg14NbSb (±2 kcal/mol)

1) Amm2, 347.8 Å³ per formula unit, relative energy 7.1 kcal/mol; a = 10.329 Å, b = 6.156 Å, c = 10.938 Å
   Mg: 8 to 12 Mg at 3.01–3.20 Å, 0 to 2 Sb at 3.09–3.19 Å, 0 to 2 Nb at 3.08–3.14 Å
   Nb: 2 Sb at 3.08 Å, 10 Mg at 3.08–3.14 Å
   Sb: 2 Nb at 3.08 Å, 10 Mg at 3.09–3.19 Å
2) P-6m2, 349.0 Å³ per formula unit, relative energy 0.0 kcal/mol; a = 6.314 Å, c = 10.108 Å
   Mg: 10 to 12 Mg at 3.07–3.25 Å, 0 to 2 Nb at 3.04–3.16 Å, 0 to 2 Sb at 3.13–3.16 Å
   Nb: 12 Mg at 3.04–3.16 Å
   Sb: 12 Mg at 3.13–3.16 Å

* * *

Polymorphs of NbSb3O8 (±1.9 kcal/mol)

1) P1, 155.8 Å³ per formula unit, relative energy 0.0 kcal/mol; a = 4.851 Å, b = 5.462 Å, c = 23.512 Å, α = 90.1 °, β = 90.0 °, γ = 90.1 °
   Nb: 6 O at 1.82–2.11 Å
   Sb: 4 to 6 O at 1.93–2.32 Å
   O: 0 to 2 Nb at 1.82–2.11 Å, 0 to 3 Sb at 1.93–2.32 Å

2) Pc, 155.8 Å³ per formula unit, relative energy 0.4 kcal/mol; a = 4.842 Å, b = 5.469 Å, c = 12.699 Å, β = 112.1 °
   Nb: 6 O at 1.87–2.10 Å
   Sb: 4 to 6 O at 1.93–2.45 Å
   O: 1 to 3 Sb at 1.93–2.45 Å, 0 to 1 Nb at 1.87–2.10 Å

* * *

Polymorphs of Sr2NbSbO6 (±7 meV/atom)

a) Fm-3m, 146.0 Å³ per formula unit, relative energy 153 meV/atom; a = 8.359 Å
   Sr: 12 O at 2.96 Å
   Nb: 6 O at 1.97 Å
   Sb: 6 O at 2.21 Å
   O: 1 Nb at 1.97 Å, 1 Sb at 2.21 Å, 4 Sr at 2.96 Å
b) P1, 149.1 Å³ per formula unit, relative energy 0 meV/atom; a = 8.400 Å, b = 8.411 Å, c = 8.453 Å, α = 88.2 °, β = 87.5 °, γ = 88.7 °
   Sr: 6 to 10 O at 2.41–3.38 Å
   Nb: 6 O at 1.83–2.28 Å
   Sb: 3 O at 1.95–2.07 Å
   O: 1 Nb at 1.83–2.28 Å, 2 to 4 Sr at 2.41–3.38 Å, 0 to 1 Sb at 1.95–2.07 Å

* * *

Polymorphs of Mg6NbSb

1) Amm2, 168.0 Å³ per formula unit, relative energy 30 meV/atom; a = 5.196 Å, b = 5.924 Å, c = 10.916 Å
   Mg (0.000, 0.248, 0.419): 8 Mg at 2.94–3.16 Å, 2 Nb at 3.09–3.12 Å, 2 Sb at 3.10 Å
   Mg (0.500, 0.760, 0.081): 8 Mg at 2.84–3.19 Å, 2 Nb at 3.11 Å, 2 Sb at 3.17 Å
   Mg (0.500, 0.000, 0.325): 10 Mg at 2.96–3.19 Å, 2 Nb at 3.10 Å
   Mg (0.500, 0.500, 0.333): 10 Mg at 2.96–3.15 Å, 2 Sb at 3.15 Å
   Nb (0.000, 0.000, 0.170): 2 Sb at 2.96 Å, 10 Mg at 3.09–3.12 Å
   Sb (0.000, 0.500, 0.170): 2 Nb at 2.96 Å, 10 Mg at 3.10–3.17 Å

2) Amm2, 167.4 Å³ per formula unit, relative energy 0 meV/atom; a = 5.044 Å, b = 6.264 Å, c = 10.595 Å
   Mg (0.000, 0.244, 0.080): 8 Mg at 3.05–3.20 Å, 2 Nb at 3.06–3.09 Å, 2 Sb at 3.15 Å
   Mg (0.000, 0.500, 0.835): 10 Mg at 3.05–3.11 Å, 2 Nb at 3.13 Å
   Mg (0.500, 0.244, 0.916): 2 Sb at 2.98–3.18 Å, 8 Mg at 3.05–3.21 Å, 2 Nb at 3.09 Å
   Mg (0.500, 0.500, 0.668): 10 Mg at 3.07–3.09 Å, 2 Sb at 3.13 Å
   Nb (0.000, 0.500, 0.330): 2 Sb at 3.01 Å, 10 Mg at 3.06–3.13 Å
   Sb (0.500, 0.500, 0.175): 10 Mg at 2.98–3.18 Å, 2 Nb at 3.01 Å

* * *

Polymorphs of BaSrNbSbO6

a) P1, 152.6 Å³ per formula unit, relative energy 5 meV/atom
   Ba: 8 to 12 O at 2.57–3.62 Å
   Sr: 7 to 10 O at 2.43–3.27 Å
   Nb: 6 O at 1.85–2.21 Å
   Sb: 3 O at 1.96–2.00 Å
   O: 1 Nb at 1.85–2.21 Å, 1 to 2 Ba at 2.57–3.62 Å, 1 to 2 Sr at 2.43–3.27 Å, 0 to 1 Sb at 1.96–2.00 Å
b) P1, 155.0 Å³ per formula unit, relative energy 0 meV/atom
   Ba: 10 to 12 O at 2.66–3.63 Å
   Sr: 5 to 10 O at 2.47–3.31 Å
   Nb: 6 O at 1.85–2.21 Å
   Sb: 3 O at 1.95–2.04 Å
   O: 0 to 1 Sb at 1.95–2.04 Å, 1 Nb at 1.85–2.21 Å, 0 to 3 Sr at 2.47–3.31 Å, 0 to 3 Ba at 2.66–3.63 Å
c) F-43m, 149.0 Å³ per formula unit, relative energy 114 meV/atom
   Ba: 12 O at 2.98 Å
   Sr: 12 O at 2.98 Å
   Nb: 6 O at 1.98 Å
   Sb: 6 O at 2.23 Å
   O: 1 Nb at 1.98 Å, 1 Sb at 2.23 Å, 2 Sr at 2.98 Å, 2 Ba at 2.98 Å

* * *

Polymorphs of Fe2Nb5VSe20 (±4 kcal/mol)

a) P1, 590.0 Å³ per formula unit, energy above the lowest 9.0 kcal/mol
   Nb: 6 to 8 Se at 2.42–2.76 Å
   V: 6 Se at 2.38–2.64 Å
   Fe: 6 Se at 2.38–2.51 Å
   Se: 0 to 2 Fe at 2.38–2.51 Å, 0 to 1 V at 2.38–2.64 Å, 0 to 4 Nb at 2.42–2.76 Å, 0 to 1 Se at 2.34 Å
b) Pm, 588.4 Å³ per formula unit, energy above the lowest 0.0 kcal/mol
   Nb: 6 to 8 Se at 2.42–2.76 Å
   V: 6 Se at 2.32–2.65 Å
   Fe: 6 Se at 2.35–2.47 Å
   Se: 0 to 1 Se at 2.34 Å, 0 to 4 Nb at 2.42–2.76 Å, 0 to 2 V at 2.32–2.65 Å, 0 to 2 Fe at 2.35–2.47 Å